Relaxed crystal structure (calculated, from a machine-learned potential, ±0.7 kcal/mol per atom)

NbO2
Space group P4_2/mnm (No. 136), 6 atoms in the conventional cell
Cell: a = 4.910 Å, c = 2.894 Å
Nb ×2 at 0.0000 0.0000 0.5000; neighbours 6 O at 2.00–2.07 Å, 2 Nb at 2.89 Å
O ×4 at 0.7877 0.7877 0.0000; neighbours 3 Nb at 2.00–2.07 Å
Volume 34.9 Å³ per formula unit, formation energy -186 kcal/mol
Same arrangement of atoms: TaO2

---

Relaxed crystal structures (±1.2 kcal/mol per atom)

Li2IrIn
Space group Fm-3m (No. 225), 16 atoms in the conventional cell
Cell: a = 6.037 Å
Li ×8 at 0.7500 0.7500 0.2500; neighbours 4 Ir at 2.61 Å, 4 In at 2.61 Å, 6 Li at 3.02 Å
In ×4 at 0.5000 0.0000 0.5000; neighbours 8 Li at 2.61 Å, 6 Ir at 3.02 Å
Ir ×4 at 0.5000 0.0000 0.0000; neighbours 8 Li at 2.61 Å, 6 In at 3.02 Å
Volume 55.0 Å³ per formula unit, formation energy -12 kcal/mol
Same arrangement of atoms: YbHoPd2, Pd2AuPb, MgSc2Cd, Sc2TcRu

K3Ba
Space group I4/mmm (No. 139), 8 atoms in the conventional cell
Cell: a = 6.443 Å, c = 13.425 Å
K ×4 at 0.5000 0.0000 0.7500; neighbours 8 K at 4.56–4.65 Å, 4 Ba at 4.65 Å
K ×2 at 0.5000 0.5000 0.0000; neighbours 4 Ba at 4.56 Å, 8 K at 4.65 Å
Ba ×2 at 0.5000 0.5000 0.5000; neighbours 12 K at 4.56–4.65 Å
Volume 278.7 Å³ per formula unit, formation energy 10 kcal/mol
Same arrangement of atoms: Na3Ta, Na3Tl, Tb3Dy, Pd3Cd